# Polymorphs of MgCd2Mn3O8 (computed, from a machine-learned potential, ±9 kJ/mol)

1) P1, 152.6 Å³ per formula unit, relative energy 24.2 kJ/mol
   Mg: 6 O at 2.06–2.22 Å
   Mn: 6 O at 1.86–2.47 Å
   Cd: 5 O at 2.16–2.47 Å
   O: 2 to 3 Mn at 1.86–2.47 Å, 0 to 1 Mg at 2.06–2.22 Å, 1 to 2 Cd at 2.16–2.47 Å
2) Cm, 168.7 Å³ per formula unit, relative energy 108.7 kJ/mol
   Mg: 4 O at 1.90–2.02 Å
   Mn: 6 O at 1.88–2.31 Å
   Cd: 6 O at 2.10–2.48 Å
   O: 0 to 1 Mg at 1.90–2.02 Å, 2 to 3 Mn at 1.88–2.31 Å, 0 to 2 Cd at 2.10–2.48 Å
3) C2, 161.4 Å³ per formula unit, relative energy 0.0 kJ/mol
   Mg: 6 O at 2.03–2.06 Å
   Mn: 6 O at 1.89–2.24 Å
   Cd: 5 O at 2.22–2.39 Å
   O: 2 to 3 Mn at 1.89–2.24 Å, 0 to 1 Mg at 2.03–2.06 Å, 1 to 2 Cd at 2.22–2.39 Å
4) P-1, 153.5 Å³ per formula unit, relative energy 29.4 kJ/mol
   Mg: 6 O at 2.06–2.17 Å
   Mn: 6 O at 1.87–2.30 Å
   Cd: 5 O at 2.13–2.59 Å
   O: 2 to 3 Mn at 1.87–2.30 Å, 0 to 1 Mg at 2.06–2.17 Å, 1 to 2 Cd at 2.13–2.59 Å

# Polymorphs of MgCd2Ni4O8 (±10 kJ/mol)

A) C2/m, 158.7 Å³ per formula unit, relative energy 0.0 kJ/mol
   Mg: 6 O at 2.12–2.18 Å
   Cd: 6 O at 2.24–2.27 Å
   Ni: 6 O at 1.88–2.19 Å
   O: 3 Ni at 1.88–2.19 Å, 0 to 1 Mg at 2.12–2.18 Å, 1 to 2 Cd at 2.24–2.27 Å
B) Cm, 158.1 Å³ per formula unit, relative energy 106.2 kJ/mol
   Mg: 6 O at 2.03–2.36 Å
   Cd: 6 O at 2.11–2.47 Å
   Ni: 4 to 6 O at 1.86–2.21 Å
   O: 2 to 3 Ni at 1.86–2.21 Å, 0 to 1 Mg at 2.03–2.36 Å, 0 to 2 Cd at 2.11–2.47 Å
C) C2, 181.6 Å³ per formula unit, relative energy 439.2 kJ/mol
   Mg: 4 O at 1.88–2.02 Å
   Cd: 4 to 6 O at 2.17–2.51 Å
   Ni: 5 O at 1.84–2.13 Å
   O: 2 to 3 Ni at 1.84–2.13 Å, 1 to 2 Cd at 2.17–2.51 Å, 0 to 1 Mg at 1.88–2.02 Å

# Polymorphs of MgCd2Ti2O6 (±7 kJ/mol)

a) R-3, 181.4 Å³ per formula unit, relative energy 0.0 kJ/mol
   Mg: 6 O at 2.08 Å
   Ti: 6 O at 1.85–2.11 Å
   Cd: 3 O at 2.32 Å, 1 Cd at 2.59 Å
   O: 2 Ti at 1.85–2.11 Å, 1 Mg at 2.08 Å, 1 Cd at 2.32 Å
b) R3, 129.7 Å³ per formula unit, relative energy 145.4 kJ/mol
   Mg: 6 O at 2.01–2.17 Å
   Ti: 6 O at 1.87–2.04 Å, 1 Ti at 2.80 Å
   Ti: 6 O at 1.84–2.28 Å, 1 Ti at 2.80 Å
   Cd: 1 Cd at 2.74 Å
   Cd: 3 O at 2.49 Å, 1 Cd at 2.74 Å
   O: 2 Ti at 1.87–2.28 Å, 1 Mg at 2.01 Å, 1 Cd at 2.49 Å
   O: 2 Ti at 1.84–2.04 Å, 1 Mg at 2.17 Å
c) R-3m, 127.7 Å³ per formula unit, relative energy 144.0 kJ/mol
   Mg: 6 O at 2.01 Å
   Ti: 6 O at 1.87–2.13 Å
   Cd: 1 Cd at 2.80 Å
   O: 2 Ti at 1.87–2.13 Å, 1 Mg at 2.01 Å

# Polymorphs of MgCd2Ti4O10 (±3 kcal/mol)

A) Cm, 218.8 Å³ per formula unit, relative energy 0.0 kcal/mol; a = 10.733 Å, b = 3.621 Å, c = 11.420 Å, β = 99.6 °
   Mg: 6 O at 1.96–2.36 Å
   Ti: 5 to 6 O at 1.80–2.45 Å
   Cd: 5 O at 2.13–2.36 Å
   O: 1 to 3 Ti at 1.80–2.45 Å, 0 to 2 Cd at 2.13–2.36 Å, 0 to 2 Mg at 1.96–2.36 Å

B) Cm, 222.1 Å³ per formula unit, relative energy 12.1 kcal/mol; a = 11.082 Å, b = 3.305 Å, c = 12.134 Å, β = 92.1 °
   Mg: 5 O at 2.08–2.21 Å
   Ti: 5 O at 1.76–2.35 Å
   Cd: 2 to 5 O at 2.12–2.56 Å
   O: 1 to 3 Ti at 1.76–2.35 Å, 0 to 2 Cd at 2.12–2.56 Å, 0 to 2 Mg at 2.08–2.21 Å

# Polymorphs of MgCd2V2O7 (±1.9 kcal/mol)

A) P1, 158.1 Å³ per formula unit, energy above the lowest 2.4 kcal/mol; a = 5.410 Å, b = 5.669 Å, c = 5.688 Å, α = 67.2 °, β = 88.8 °, γ = 79.9 °
   Mg: 5 O at 1.98–2.12 Å
   V: 5 O at 1.72–2.17 Å
   Cd: 5 to 6 O at 2.20–2.53 Å
   O: 1 to 2 V at 1.72–2.17 Å, 0 to 1 Mg at 1.98–2.12 Å, 0 to 2 Cd at 2.20–2.53 Å

B) C2, 156.2 Å³ per formula unit, energy above the lowest 0.0 kcal/mol; a = 6.273 Å, b = 9.614 Å, c = 5.361 Å, β = 105.0 °
   Mg: 5 O at 2.03–2.09 Å
   V: 5 O at 1.74–2.07 Å
   Cd: 6 O at 2.20–2.61 Å
   O: 1 to 2 V at 1.74–2.07 Å, 0 to 1 Mg at 2.03–2.09 Å, 0 to 2 Cd at 2.20–2.61 Å

C) P1, 160.6 Å³ per formula unit, energy above the lowest 2.1 kcal/mol; a = 5.375 Å, b = 5.700 Å, c = 5.780 Å, α = 113.5 °, β = 93.2 °, γ = 95.9 °
   Mg: 5 O at 2.01–2.11 Å
   V: 5 O at 1.70–2.15 Å
   Cd: 6 O at 2.17–2.49 Å
   O: 1 to 2 V at 1.70–2.15 Å, 0 to 2 Cd at 2.17–2.49 Å, 0 to 1 Mg at 2.01–2.11 Å

# Polymorphs of MgCd2W2O8 (±2 kcal/mol)

A) P1, 164.8 Å³ per formula unit, energy above the lowest 0.0 kcal/mol; a = 5.210 Å, b = 5.398 Å, c = 6.096 Å, α = 77.8 °, β = 87.7 °, γ = 79.5 °
   Mg: 4 O at 1.94–1.98 Å
   Cd: 6 O at 2.11–2.62 Å
   W: 6 O at 1.80–2.22 Å, 1 W at 2.63 Å
   O: 0 to 1 Mg at 1.94–1.98 Å, 1 to 2 W at 1.80–2.22 Å, 1 to 2 Cd at 2.11–2.62 Å
B) P2, 160.3 Å³ per formula unit, energy above the lowest 34.4 kcal/mol; a = 5.042 Å, b = 6.156 Å, c = 5.163 Å, β = 90.5 °
   Mg: 6 O at 2.05–2.08 Å
   Cd: 6 O at 2.19–2.42 Å
   W: 6 O at 1.83–2.19 Å
   O: 1 to 2 W at 1.83–2.19 Å, 1 to 2 Cd at 2.19–2.42 Å, 0 to 1 Mg at 2.05–2.08 Å
C) P1, 171.4 Å³ per formula unit, energy above the lowest 10.4 kcal/mol; a = 5.132 Å, b = 5.417 Å, c = 6.290 Å, α = 89.5 °, β = 89.1 °, γ = 78.7 °
   Mg: 6 O at 2.00–2.31 Å
   Cd: 4 to 6 O at 2.13–2.43 Å
   W: 6 O at 1.78–2.17 Å
   O: 1 to 2 W at 1.78–2.17 Å, 0 to 1 Mg at 2.00–2.31 Å, 1 to 2 Cd at 2.13–2.43 Å